# Crystal structures (calculated, ±3 kJ/mol per atom)

### Mg2TaNb2O8
Space group P-1 (No. 2), 26 atoms in the conventional cell
Cell: a = 5.147 Å, b = 5.882 Å, c = 9.853 Å, α = 104.21 °, β = 93.46 °, γ = 91.53 °
Mg ×2 at 0.7679 0.4158 0.5501; neighbours 6 O at 1.95–2.53 Å
Mg ×2 at 0.7466 0.8594 0.4598; neighbours 6 O at 1.96–2.26 Å
Ta ×2 at 0.7550 0.6547 0.9888; neighbours 6 O at 1.91–2.12 Å
Nb ×2 at 0.7142 0.2465 0.2456; neighbours 6 O at 2.03–2.13 Å, 1 Nb at 2.64 Å
Nb ×2 at 0.7205 0.0078 0.7661; neighbours 6 O at 1.92–2.27 Å, 1 Nb at 2.64 Å
O ×2 at 0.0570 0.1958 0.1331; neighbours 1 Ta at 1.94 Å, 2 Nb at 2.06–2.13 Å
O ×2 at 0.3959 0.0890 0.8866; neighbours 1 Ta at 1.91 Å, 2 Nb at 2.11–2.12 Å
O ×2 at 0.5896 0.4509 0.1143; neighbours 2 Ta at 1.99–2.12 Å, 1 Nb at 2.06 Å
O ×2 at 0.9042 0.3293 0.8969; neighbours 2 Ta at 2.01–2.09 Å, 1 Nb at 2.17 Å
O ×2 at 0.4267 0.2975 0.3807; neighbours 3 Mg at 1.98–2.32 Å, 2 Nb at 2.03–2.10 Å
O ×2 at 0.0681 0.9204 0.6336; neighbours 3 Mg at 2.01–2.53 Å, 2 Nb at 2.03–2.27 Å
O ×2 at 0.3778 0.8437 0.3814; neighbours 1 Nb at 1.92 Å, 3 Mg at 1.96–2.18 Å
O ×2 at 0.1342 0.4566 0.6176; neighbours 3 Mg at 1.95–2.06 Å, 1 Nb at 2.03 Å
Volume 144.2 Å³ per formula unit, formation energy -3577 kJ/mol

---

### Li2Co3TiP6O24
Space group R3 (No. 146), 108 atoms in the conventional cell
Cell: a = 8.440 Å, c = 20.414 Å
Li ×3 at 0.0000 0.0000 0.0047; neighbours 6 O at 2.07–2.28 Å
Li ×3 at 0.0000 0.0000 0.4990; neighbours 6 O at 2.16–2.18 Å
Ti ×3 at 0.0000 0.0000 0.8601; neighbours 6 O at 1.87–1.96 Å
Co ×3 at 0.0000 0.0000 0.1432; neighbours 6 O at 1.90–2.03 Å
Co ×3 at 0.0000 0.0000 0.3596; neighbours 6 O at 1.90–2.01 Å
Co ×3 at 0.0000 0.0000 0.6406; neighbours 6 O at 1.83–1.88 Å
P ×9 at 0.3372 0.9577 0.4159; neighbours 4 O at 1.52–1.56 Å
P ×9 at 0.9581 0.6312 0.5853; neighbours 4 O at 1.51–1.55 Å
O ×9 at 0.9998 0.8056 0.3131; neighbours 1 P at 1.51 Å, 1 Co at 1.90 Å
O ×9 at 0.5033 0.1475 0.4087; neighbours 1 P at 1.52 Å, 1 Co at 2.03 Å, 1 Li at 2.07 Å
O ×9 at 0.1618 0.9647 0.4229; neighbours 1 P at 1.52 Å, 1 Co at 2.01 Å, 1 Li at 2.18 Å
O ×9 at 0.0187 0.1933 0.8095; neighbours 1 P at 1.52 Å, 1 Ti at 1.87 Å
O ×9 at 0.8562 0.5327 0.5231; neighbours 1 P at 1.52 Å, 1 Co at 1.90 Å
O ×9 at 0.1528 0.6639 0.5878; neighbours 1 P at 1.52 Å, 1 Ti at 1.96 Å, 1 Li at 2.28 Å
O ×9 at 0.9670 0.8191 0.5793; neighbours 1 P at 1.55 Å, 1 Co at 1.88 Å, 1 Li at 2.16 Å
O ×9 at 0.1844 0.9918 0.6852; neighbours 1 P at 1.56 Å, 1 Co at 1.83 Å
Volume 419.8 Å³ per formula unit, formation energy -7203 kJ/mol

---

### Cu3Ga7Se12
Space group Cm (No. 8), 44 atoms in the conventional cell
Cell: a = 20.464 Å, b = 3.872 Å, c = 15.525 Å, β = 124.82 °
Ga ×2 at 0.9957 0.0000 0.9970; neighbours 4 Se at 2.38–2.47 Å
Ga ×2 at 0.4978 0.5000 0.5007; neighbours 4 Se at 2.37–2.45 Å
Ga ×2 at 0.1580 0.5000 0.2463; neighbours 4 Se at 2.32–2.49 Å
Ga ×2 at 0.3311 0.0000 0.2365; neighbours 4 Se at 2.30–2.48 Å
Ga ×2 at 0.8286 0.5000 0.9940; neighbours 4 Se at 2.33–2.49 Å
Ga ×2 at 0.5092 0.5000 0.7595; neighbours 4 Se at 2.38–2.46 Å
Ga ×2 at 0.6664 0.0000 0.4867; neighbours 4 Se at 2.33–2.53 Å
Cu ×2 at 0.3333 0.0000 0.5008; neighbours 4 Se at 2.40–2.43 Å
Cu ×2 at 0.6693 0.0000 0.7614; neighbours 4 Se at 2.37–2.49 Å
Cu ×2 at 0.8357 0.5000 0.7573; neighbours 4 Se at 2.34–2.43 Å
Se ×2 at 0.0870 0.5000 0.0572; neighbours 3 Ga at 2.42–2.47 Å
Se ×2 at 0.2466 0.0000 0.0567; neighbours 2 Ga at 2.30–2.37 Å
Se ×2 at 0.4218 0.5000 0.3110; neighbours 3 Ga at 2.42–2.46 Å
Se ×2 at 0.4218 0.5000 0.0734; neighbours 3 Ga at 2.40–2.49 Å
Se ×2 at 0.5874 0.0000 0.5660; neighbours 3 Ga at 2.45–2.53 Å, 1 Cu at 2.49 Å
Se ×2 at 0.5758 0.0000 0.3045; neighbours 2 Ga at 2.32 Å
Se ×2 at 0.7519 0.5000 0.5666; neighbours 2 Cu at 2.40–2.43 Å, 2 Ga at 2.42 Å
Se ×2 at 0.2507 0.0000 0.3102; neighbours 1 Cu at 2.43 Å, 3 Ga at 2.48 Å
Se ×2 at 0.4174 0.5000 0.8104; neighbours 2 Cu at 2.38 Å, 2 Ga at 2.38–2.42 Å
Se ×2 at 0.4181 0.5000 0.5667; neighbours 2 Ga at 2.37–2.46 Å, 2 Cu at 2.40 Å
Se ×2 at 0.5912 0.0000 0.8296; neighbours 1 Cu at 2.37 Å, 2 Ga at 2.38 Å
Se ×2 at 0.7496 0.5000 0.8111; neighbours 1 Ga at 2.33 Å, 3 Cu at 2.34–2.37 Å
Volume 504.9 Å³ per formula unit, formation energy -1396 kJ/mol

# Crystal structures (±1.2 kcal/mol per atom)

### NdNi4Al
Space group P-6m2 (No. 187), 6 atoms in the conventional cell
Cell: a = 5.103 Å, c = 3.867 Å
Nd ×1 at 0.6667 0.3333 0.5000
Al ×1 at 0.0000 0.0000 0.5000
Ni ×1 at 0.3333 0.6667 0.5000
Ni ×3 at 0.6622 0.8311 0.0000
Volume 87.2 Å³ per formula unit, formation energy −59 kcal/mol

### NdHCO4
Space group P2_12_12_1 (No. 19), 28 atoms in the conventional cell
Cell: a = 4.927 Å, b = 7.205 Å, c = 8.370 Å
Nd ×4 at 0.4987 0.8921 0.3324
H ×4 at 0.6385 0.2473 0.4748
C ×4 at 0.0020 0.0522 0.1794
O ×4 at 0.4991 0.2094 0.3992
O ×4 at 0.7799 0.0982 0.1103
O ×4 at 0.7309 0.4027 0.8834
O ×4 at 0.9978 0.9528 0.3052
Volume 74.3 Å³ per formula unit, formation energy −388 kcal/mol

### Ca2NiN2
Space group C2/m (No. 12), 20 atoms in the conventional cell
Cell: a = 10.769 Å, b = 4.905 Å, c = 6.824 Å, β = 122.38 °
Ca ×4 at 0.1803 0.5000 0.0922
Ca ×4 at 0.0445 0.0000 0.2683
Ni ×4 at 0.3759 0.0000 0.3732
N ×4 at 0.1857 0.0000 0.1054
N ×4 at 0.9711 0.5000 0.6917
Volume 76.1 Å³ per formula unit, formation energy −71 kcal/mol

### Er3SiSe2O10F
Space group Pnna (No. 52), 68 atoms in the conventional cell
Cell: a = 5.851 Å, b = 15.239 Å, c = 10.278 Å
Er ×8 at 0.9283 0.3474 0.8865
Er ×4 at 0.2500 0.5000 0.3742
Si ×4 at 0.7500 0.0000 0.3571
Se ×8 at 0.0292 0.8247 0.8839
O ×8 at 0.4806 0.0874 0.9851
O ×8 at 0.2308 0.9113 0.5542
O ×8 at 0.0226 0.4736 0.7744
O ×8 at 0.3808 0.7459 0.0332
O ×8 at 0.8184 0.8602 0.7836
F ×4 at 0.4391 0.7500 0.7500
Volume 229.1 Å³ per formula unit, formation energy −1143 kcal/mol